Crystal structures (calculated, machine-learned potential, ±5 kJ/mol per atom)

### ZrIrSn
Space group P-62c (No. 190), 18 atoms in the conventional cell
Cell: a = 7.289 Å, c = 7.342 Å
Zr ×6 at 0.4067 0.0215 0.2500; neighbours 5 Ir at 2.83–2.99 Å, 6 Sn at 3.05–3.22 Å, 6 Zr at 3.65–4.10 Å
Sn ×6 at 0.2702 0.2702 0.5000; neighbours 4 Ir at 2.69 Å, 6 Zr at 3.05–3.22 Å, 2 Sn at 3.41 Å
Ir ×4 at 0.6667 0.3333 0.5382; neighbours 3 Sn at 2.70 Å, 6 Zr at 2.83–2.99 Å, 1 Ir at 3.11 Å
Ir ×2 at 0.0000 0.0000 0.7500; neighbours 6 Sn at 2.69 Å, 3 Zr at 2.89 Å
Volume 56.3 Å³ per formula unit, formation energy -246 kJ/mol

---

### Sr4Ir
Space group Cmmm (No. 65), 10 atoms in the conventional cell
Cell: a = 8.583 Å, b = 11.378 Å, c = 4.451 Å
Sr ×4 at 0.0000 0.2533 0.5000; neighbours 1 Ir at 2.88 Å, 12 Sr at 4.13–4.45 Å
Sr ×4 at 0.2735 0.5000 0.0000; neighbours 2 Ir at 2.96 Å, 12 Sr at 3.89–4.69 Å
Ir ×2 at 0.5000 0.5000 0.5000; neighbours 6 Sr at 2.88–2.96 Å
Volume 217.3 Å³ per formula unit, formation energy -12 kJ/mol